Relaxed crystal structure (calculated, ±1.2 kcal/mol per atom)

YZnSn
Space group P6_3/mmc (No. 194), 12 atoms in the conventional cell
Cell: a = 4.444 Å, c = 15.782 Å
Y ×2 at 0.0000 0.0000 0.0000; neighbours 6 Sn at 3.13 Å, 6 Zn at 3.59 Å, 8 Y at 3.95–4.44 Å
Y ×2 at 0.0000 0.0000 0.2500; neighbours 6 Zn at 2.94 Å, 6 Sn at 3.34 Å, 8 Y at 3.95–4.44 Å
Zn ×4 at 0.6667 0.3333 0.8410; neighbours 3 Sn at 2.66 Å, 1 Zn at 2.87 Å, 6 Y at 2.94–3.59 Å
Sn ×4 at 0.3333 0.6667 0.6141; neighbours 3 Zn at 2.66 Å, 6 Y at 3.13–3.34 Å
Volume 67.5 Å³ per formula unit, formation energy -49 kcal/mol